Relaxed crystal structure (computed, machine-learned potential, ±0.7 kcal/mol per atom)

YVO4
Space group I4_1/amd (No. 141), 24 atoms in the conventional cell
Cell: a = 7.109 Å, c = 6.265 Å
Y ×4; neighbours 8 O at 2.29–2.42 Å
V ×4; neighbours 4 O at 1.71 Å
O ×16; neighbours 1 V at 1.71 Å, 2 Y at 2.29–2.42 Å
Volume 79.2 Å³ per formula unit, formation energy -447 kcal/mol
Same arrangement of atoms: ErAsO4, LaVO4, ErVO4, PrVO4

Relaxed crystal structures (±3 kJ/mol per atom)

YV2O4
Space group Imma (No. 74), 28 atoms in the conventional cell
Cell: a = 6.081 Å, b = 6.465 Å, c = 8.758 Å
Y ×4 at 0.0000 0.0000 0.0000; neighbours 6 O at 2.22–2.26 Å
V ×4 at 0.5000 0.2500 0.1282; neighbours 4 O at 1.92–1.94 Å
V ×4 at 0.2500 0.2500 0.7500; neighbours 6 O at 2.13–2.19 Å
O ×8 at 0.0000 0.5066 0.2576; neighbours 3 V at 1.94–2.19 Å, 1 Y at 2.26 Å
O ×8 at 0.2512 0.7500 0.0070; neighbours 2 V at 1.92–2.13 Å, 2 Y at 2.22 Å
Volume 86.1 Å³ per formula unit, formation energy -1881 kJ/mol

Y4V6O21
Space group P1 (No. 1), 62 atoms in the conventional cell
Cell: a = 7.243 Å, b = 7.868 Å, c = 16.885 Å, α = 85.40 °, β = 82.70 °, γ = 65.17 °
Y: neighbours 5 to 7 O at 2.02–3.19 Å
V: neighbours 4 to 6 O at 1.62–2.73 Å, 0 to 1 V at 2.75 Å
O: neighbours 0 to 3 V at 1.62–2.73 Å, 0 to 3 Y at 2.02–3.19 Å
Volume 432.9 Å³ per formula unit, formation energy -8317 kJ/mol

YVO4
Space group I4_1/a (No. 88), 24 atoms in the conventional cell, origin choice 2
Cell: a = 5.010 Å, c = 11.174 Å
Y ×4 at 0.0000 0.7500 0.3750; neighbours 8 O at 2.34–2.37 Å
V ×4 at 0.5000 0.2500 0.3750; neighbours 4 O at 1.72 Å
O ×16 at 0.6444 0.5048 0.2942; neighbours 1 V at 1.72 Å, 2 Y at 2.34–2.37 Å
Volume 70.1 Å³ per formula unit, formation energy -1860 kJ/mol
Same arrangement of atoms: NaIO4, DyVO4, ErCrO4, ErVO4

YVO2
Space group I4_1/amd (No. 141), 32 atoms in the conventional cell, origin choice 2
Cell: a = 6.076 Å, c = 11.387 Å
Y ×8 at 0.5000 0.0000 0.0000; neighbours 6 O at 2.30 Å
V ×8 at 0.0000 0.5000 0.0000; neighbours 4 O at 2.14 Å
O ×16 at 0.2311 0.2500 0.0477; neighbours 2 V at 2.14 Å, 3 Y at 2.30 Å
Volume 52.5 Å³ per formula unit, formation energy -976 kJ/mol
Same arrangement of atoms: ErVO2, ScVO2, DyCrO2, YCrO2

Y2V10O53
Space group P1 (No. 1), 65 atoms in the conventional cell
Cell: a = 7.909 Å, b = 11.311 Å, c = 11.946 Å, α = 61.98 °, β = 72.20 °, γ = 79.12 °
Y: neighbours 8 to 9 O at 2.18–2.98 Å
V: neighbours 6 to 7 O at 1.58–2.73 Å
O: neighbours 0 to 6 V at 1.58–2.73 Å, 0 to 2 O at 1.20–1.49 Å, 0 to 1 Y at 2.18–2.98 Å
Volume 896.9 Å³ per formula unit, formation energy -8799 kJ/mol

YV2O4
Space group C2 (No. 5), 28 atoms in the conventional cell
Cell: a = 7.973 Å, b = 9.643 Å, c = 5.677 Å, β = 133.99 °
Y ×2 at 0.5000 0.4979 0.0000; neighbours 8 O at 2.25–2.49 Å
Y ×2 at 0.5000 0.2496 0.5000; neighbours 8 O at 2.34–2.40 Å
V ×4 at 0.7203 0.1206 0.2062; neighbours 4 O at 1.89–2.02 Å, 2 V at 2.53–2.85 Å
V ×4 at 0.9849 0.3803 0.7862; neighbours 4 O at 1.90–2.04 Å, 2 V at 2.27–2.85 Å
O ×4 at 0.3490 0.0465 0.1624; neighbours 2 V at 1.89–1.97 Å, 2 Y at 2.29–2.40 Å
O ×4 at 0.1559 0.2012 0.3700; neighbours 2 V at 1.91–2.02 Å, 2 Y at 2.34–2.49 Å
O ×4 at 0.7123 0.2996 0.0488; neighbours 2 V at 1.92–2.04 Å, 2 Y at 2.34–2.44 Å
O ×4 at 0.6790 0.4532 0.5187; neighbours 2 V at 1.90–1.99 Å, 2 Y at 2.25–2.39 Å
Volume 78.5 Å³ per formula unit, formation energy -1885 kJ/mol